# Crystal structure (computed, machine-learned potential, ±0.03 eV/atom)

Mg2CClO7
Space group R3c (No. 161), 198 atoms in the conventional cell
Cell: a = 23.150 Å, c = 7.437 Å
Mg ×18; neighbours 5 O at 1.95–2.07 Å, 1 Cl at 2.81 Å
Mg ×18; neighbours 6 O at 1.97–2.17 Å
C ×18; neighbours 3 O at 1.26–1.30 Å
Cl ×18; neighbours 1 Mg at 2.81 Å
O ×18; neighbours 1 C at 1.26 Å, 2 Mg at 2.01–2.17 Å
O ×18; neighbours 1 C at 1.29 Å, 2 Mg at 1.99–2.07 Å
O ×18; neighbours 1 O at 1.20 Å
O ×18; neighbours 1 O at 1.56 Å, 3 Mg at 1.98–2.04 Å
O ×18; neighbours 1 O at 1.56 Å, 2 Mg at 1.95–1.97 Å
O ×18; neighbours 1 C at 1.30 Å, 2 Mg at 2.07 Å
O ×18; neighbours 1 O at 1.20 Å
Volume 191.8 Å³ per formula unit, formation energy -1.393 eV/atom